# Crystal structures (computed, machine-learned potential, ±0.05 eV/atom)

HN2I
Space group P1 (No. 1), 4 atoms in the conventional cell
Cell: a = 4.530 Å, b = 4.761 Å, c = 5.007 Å, α = 87.82 °, β = 87.31 °, γ = 86.68 °
H ×1 at 0.7487 0.2490 0.9935; neighbours 1 I at 1.61 Å
I ×1 at 0.5564 0.0591 0.8146; neighbours 1 H at 1.61 Å
N ×1 at 0.0270 0.5341 0.2872; neighbours 1 N at 1.10 Å
N ×1 at 0.1678 0.6579 0.4047; neighbours 1 N at 1.10 Å
Volume 107.6 Å³ per formula unit, formation energy -0.005 eV/atom

---

MgBiVO5
Space group Pbca (No. 61), 64 atoms in the conventional cell
Cell: a = 5.155 Å, b = 15.404 Å, c = 10.379 Å
Mg ×8 at 0.4993 0.9503 0.8656; neighbours 6 O at 2.06–2.24 Å
V ×8 at 0.9853 0.0890 0.8967; neighbours 4 O at 1.70–1.74 Å
Bi ×8 at 0.9965 0.7299 0.3574; neighbours 5 O at 2.10–2.53 Å
O ×8 at 0.9196 0.1868 0.8197; neighbours 1 V at 1.74 Å, 2 Bi at 2.28–2.53 Å
O ×8 at 0.3058 0.5553 0.5433; neighbours 1 V at 1.71 Å, 2 Mg at 2.10–2.13 Å
O ×8 at 0.3203 0.6573 0.2894; neighbours 1 Mg at 2.06 Å, 2 Bi at 2.10–2.13 Å
O ×8 at 0.6369 0.0141 0.6964; neighbours 1 V at 1.70 Å, 2 Mg at 2.13–2.21 Å
O ×8 at 0.1846 0.3826 0.5249; neighbours 1 V at 1.74 Å, 1 Mg at 2.24 Å, 1 Bi at 2.32 Å
Volume 103.0 Å³ per formula unit, formation energy -2.233 eV/atom

---

Nd2AuP2O
Space group C2/m (No. 12), 24 atoms in the conventional cell
Cell: a = 14.884 Å, b = 4.188 Å, c = 9.822 Å, β = 130.67 °
Nd ×4 at 0.1323 0.0000 0.8131; neighbours 3 O at 2.34–2.38 Å, 5 P at 2.93–3.66 Å, 2 Au at 3.25 Å
Nd ×4 at 0.1732 0.0000 0.2323; neighbours 1 O at 2.35 Å, 7 P at 2.94–3.30 Å, 3 Au at 3.11–3.21 Å
P ×4 at 0.0513 0.5000 0.9547; neighbours 1 P at 2.21 Å, 1 Au at 2.45 Å, 7 Nd at 2.94–3.66 Å
P ×4 at 0.6484 0.5000 0.5310; neighbours 2 Au at 2.40 Å, 5 Nd at 2.93–3.24 Å
Au ×4 at 0.9131 0.5000 0.6256; neighbours 3 P at 2.40–2.45 Å, 5 Nd at 3.11–3.25 Å
O ×4 at 0.2792 0.0000 0.1313; neighbours 4 Nd at 2.34–2.38 Å
Volume 116.1 Å³ per formula unit, formation energy -1.848 eV/atom

---

KU2F9
Space group Pnma (No. 62), 48 atoms in the conventional cell
Cell: a = 8.673 Å, b = 11.423 Å, c = 6.993 Å
K ×4 at 0.0337 0.2500 0.8570; neighbours 10 F at 2.61–3.19 Å
U ×8 at 0.1742 0.0502 0.3465; neighbours 9 F at 2.28–2.38 Å
F ×4 at 0.1741 0.2500 0.3359; neighbours 2 U at 2.28 Å
F ×8 at 0.9948 0.0993 0.5748; neighbours 2 U at 2.30–2.32 Å, 1 K at 2.64 Å
F ×8 at 0.2081 0.0960 0.0279; neighbours 2 U at 2.31–2.33 Å, 1 K at 2.61 Å
F ×8 at 0.2834 0.1074 0.6444; neighbours 2 U at 2.32–2.38 Å, 2 K at 2.71–3.09 Å
F ×8 at 0.4342 0.0794 0.3027; neighbours 2 U at 2.30–2.35 Å, 1 K at 3.19 Å
Volume 173.2 Å³ per formula unit, formation energy -3.894 eV/atom

---

NaSr3NbO6
Space group R-3c (No. 167), 66 atoms in the conventional cell
Cell: a = 9.729 Å, c = 11.543 Å
Na ×6 at 0.3333 0.6667 0.9167; neighbours 6 O at 2.39 Å
Sr ×18 at 0.0197 0.3333 0.5833; neighbours 8 O at 2.52–2.86 Å
Nb ×6 at 0.0000 0.0000 0.5000; neighbours 6 O at 2.00 Å
O ×36 at 0.8207 0.3079 0.7339; neighbours 1 Nb at 2.00 Å, 1 Na at 2.39 Å, 4 Sr at 2.52–2.86 Å
Volume 157.7 Å³ per formula unit, formation energy -3.027 eV/atom

---

NbSiGe
Space group P3_212 (No. 153), 9 atoms in the conventional cell
Cell: a = 4.863 Å, c = 6.671 Å
Nb ×3 at 0.6706 0.8353 0.5000; neighbours 5 Si at 2.64–2.84 Å, 5 Ge at 2.64–2.86 Å, 4 Nb at 3.27–3.32 Å
Si ×3 at 0.3440 0.1720 0.5000; neighbours 3 Ge at 2.61–2.72 Å, 5 Nb at 2.64–2.84 Å
Ge ×3 at 0.9908 0.4954 0.5000; neighbours 3 Si at 2.61–2.72 Å, 5 Nb at 2.64–2.86 Å
Volume 45.5 Å³ per formula unit, formation energy -0.467 eV/atom

---

Er5Si3
Space group P6_3/mcm (No. 193), 16 atoms in the conventional cell
Cell: a = 8.292 Å, c = 6.213 Å
Er ×6 at 0.0000 0.7553 0.7500; neighbours 5 Si at 2.86–3.35 Å, 10 Er at 3.51–3.71 Å
Er ×4 at 0.3333 0.6667 0.5000; neighbours 6 Si at 2.98 Å, 8 Er at 3.11–3.55 Å
Si ×6 at 0.3945 0.0000 0.7500; neighbours 9 Er at 2.86–3.35 Å
Volume 185.0 Å³ per formula unit, formation energy -0.768 eV/atom

---

VRe2O9
Space group Cmc2_1 (No. 36), 48 atoms in the conventional cell
Cell: a = 5.698 Å, b = 14.590 Å, c = 8.772 Å
V ×4 at 0.0000 0.1168 0.7826; neighbours 6 O at 1.57–2.26 Å
Re ×4 at 0.0000 0.4758 0.6883; neighbours 4 O at 1.70–1.75 Å
Re ×4 at 0.5000 0.2733 0.8702; neighbours 4 O at 1.70–1.74 Å
O ×4 at 0.0000 0.0649 0.9401; neighbours 1 V at 1.57 Å
O ×4 at 0.0000 0.4187 0.8578; neighbours 1 Re at 1.70 Å
O ×4 at 0.0000 0.3979 0.5425; neighbours 1 Re at 1.71 Å
O ×8 at 0.2540 0.2876 0.3258; neighbours 1 Re at 1.74 Å, 1 V at 2.01 Å
O ×4 at 0.0000 0.1926 0.5581; neighbours 1 Re at 1.72 Å, 1 V at 2.26 Å
O ×4 at 0.0000 0.1313 0.2592; neighbours 1 Re at 1.70 Å
O ×8 at 0.2496 0.4546 0.1763; neighbours 1 Re at 1.75 Å, 1 V at 2.00 Å
Volume 182.3 Å³ per formula unit, formation energy -1.772 eV/atom